# Crystal structure (computed, from a machine-learned potential, ±0.03 eV/atom)

Zr2N2O
Space group P1 (No. 1), 20 atoms in the conventional cell
Cell: a = 5.445 Å, b = 5.504 Å, c = 10.156 Å, α = 75.53 °, β = 74.88 °, γ = 60.75 °
Zr ×1 at 0.6935 0.6869 0.9614
Zr ×1 at 0.8283 0.8167 0.5377
Zr ×1 at 0.4147 0.4421 0.7124
Zr ×1 at 0.9218 0.9505 0.2122
Zr ×1 at 0.0860 0.0673 0.7883
Zr ×1 at 0.5645 0.5779 0.2867
Zr ×1 at 0.1963 0.1703 0.4637
Zr ×1 at 0.3221 0.3088 0.0373
N ×1 at 0.0874 0.6753 0.8745
N ×1 at 0.4161 0.8305 0.6216
N ×1 at 0.3870 0.0745 0.8738
N ×1 at 0.1112 0.4257 0.6286
N ×1 at 0.1683 0.8683 0.3763
N ×1 at 0.6215 0.9183 0.1249
N ×1 at 0.5763 0.1733 0.3700
N ×1 at 0.9213 0.3261 0.1207
O ×1 at 0.6792 0.3747 0.8755
O ×1 at 0.8145 0.1280 0.6260
O ×1 at 0.8701 0.5650 0.3801
O ×1 at 0.3199 0.6197 0.1284
Volume 63.4 Å³ per formula unit, formation energy -2.237 eV/atom